## Crystal structures (calculated, ±0.7 kcal/mol per atom)

### Cr3WP6O24
Space group P1 (No. 1), 34 atoms in the conventional cell
Cell: a = 8.205 Å, b = 8.216 Å, c = 8.589 Å, α = 61.52 °, β = 61.73 °, γ = 60.11 °
Cr ×1 at 0.1455 0.1379 0.5791; neighbours 6 O at 1.81–1.91 Å
Cr ×1 at 0.3511 0.3607 0.9318; neighbours 6 O at 1.85–1.93 Å
Cr ×1 at 0.6447 0.6447 0.0614; neighbours 6 O at 1.85–1.92 Å
P ×1 at 0.4603 0.0334 0.7563; neighbours 4 O at 1.50–1.57 Å
P ×1 at 0.7518 0.4564 0.7589; neighbours 4 O at 1.49–1.57 Å
P ×1 at 0.0307 0.7513 0.7614; neighbours 4 O at 1.50–1.56 Å
P ×1 at 0.9730 0.2586 0.2474; neighbours 4 O at 1.50–1.57 Å
P ×1 at 0.2576 0.5245 0.2430; neighbours 4 O at 1.51–1.57 Å
P ×1 at 0.5244 0.9733 0.2434; neighbours 4 O at 1.50–1.58 Å
W ×1 at 0.8597 0.8603 0.4178; neighbours 6 O at 1.87–1.90 Å
O ×1 at 0.5108 0.1700 0.0896; neighbours 1 P at 1.51 Å, 1 Cr at 1.90 Å
O ×1 at 0.1672 0.2321 0.0880; neighbours 1 P at 1.53 Å, 1 Cr at 1.87 Å
O ×1 at 0.2585 0.1091 0.7324; neighbours 1 P at 1.53 Å, 1 Cr at 1.81 Å
O ×1 at 0.2224 0.5254 0.0852; neighbours 1 P at 1.51 Å, 1 Cr at 1.91 Å
O ×1 at 0.4847 0.1871 0.7831; neighbours 1 P at 1.50 Å, 1 Cr at 1.93 Å
O ×1 at 0.6222 0.9994 0.5689; neighbours 1 P at 1.57 Å, 1 W at 1.89 Å
O ×1 at 0.8960 0.2592 0.7380; neighbours 1 P at 1.49 Å, 1 Cr at 1.91 Å
O ×1 at 0.5402 0.4836 0.7976; neighbours 1 P at 1.52 Å, 1 Cr at 1.87 Å
O ×1 at 0.1867 0.5419 0.7862; neighbours 1 P at 1.54 Å, 1 Cr at 1.85 Å
O ×1 at 0.0020 0.1958 0.4319; neighbours 1 P at 1.51 Å, 1 Cr at 1.87 Å
O ×1 at 0.9028 0.0999 0.2698; neighbours 1 P at 1.57 Å, 1 W at 1.87 Å
O ×1 at 0.1999 0.3715 0.4260; neighbours 1 P at 1.51 Å, 1 Cr at 1.87 Å
O ×1 at 0.8013 0.6245 0.5730; neighbours 1 P at 1.57 Å, 1 W at 1.90 Å
O ×1 at 0.1098 0.8974 0.7314; neighbours 1 P at 1.50 Å, 1 Cr at 1.86 Å
O ×1 at 0.9917 0.8045 0.5784; neighbours 1 P at 1.56 Å, 1 W at 1.90 Å
O ×1 at 0.8128 0.4577 0.2153; neighbours 1 P at 1.50 Å, 1 Cr at 1.92 Å
O ×1 at 0.4616 0.5134 0.2079; neighbours 1 P at 1.52 Å, 1 Cr at 1.88 Å
O ×1 at 0.1042 0.7289 0.2736; neighbours 1 P at 1.57 Å, 1 W at 1.87 Å
O ×1 at 0.3793 0.9875 0.4309; neighbours 1 P at 1.50 Å, 1 Cr at 1.91 Å
O ×1 at 0.5184 0.8184 0.1992; neighbours 1 P at 1.52 Å, 1 Cr at 1.87 Å
O ×1 at 0.7767 0.4898 0.9070; neighbours 1 P at 1.54 Å, 1 Cr at 1.85 Å
O ×1 at 0.7340 0.8988 0.2636; neighbours 1 P at 1.58 Å, 1 W at 1.87 Å
O ×1 at 0.8366 0.7690 0.9164; neighbours 1 P at 1.51 Å, 1 Cr at 1.90 Å
O ×1 at 0.4814 0.8341 0.9060; neighbours 1 P at 1.51 Å, 1 Cr at 1.91 Å
Volume 419.6 Å³ per formula unit, formation energy −1767 kcal/mol

### ZnCrP2O7
Space group P2_1/c (No. 14), 44 atoms in the conventional cell
Cell: a = 7.002 Å, b = 8.299 Å, c = 9.148 Å, β = 110.56 °
Zn ×4 at 0.1901 0.9350 0.3146; neighbours 5 O at 1.93–2.09 Å
Cr ×4 at 0.7374 0.0630 0.1090; neighbours 6 O at 2.01–2.40 Å
P ×4 at 0.5668 0.7418 0.7471; neighbours 4 O at 1.49–1.60 Å
P ×4 at 0.0391 0.2268 0.4730; neighbours 4 O at 1.50–1.57 Å
O ×4 at 0.2547 0.1858 0.5967; neighbours 2 P at 1.57–1.60 Å
O ×4 at 0.6189 0.5982 0.1971; neighbours 1 P at 1.49 Å, 1 Zn at 1.93 Å
O ×4 at 0.0487 0.3884 0.3950; neighbours 1 P at 1.53 Å, 1 Zn at 2.09 Å, 1 Cr at 2.09 Å
O ×4 at 0.4545 0.1089 0.8710; neighbours 1 P at 1.51 Å, 2 Cr at 2.01–2.40 Å
O ×4 at 0.9942 0.0884 0.3599; neighbours 1 P at 1.50 Å, 1 Zn at 2.02 Å, 1 Cr at 2.38 Å
O ×4 at 0.8858 0.2587 0.0571; neighbours 1 P at 1.53 Å, 1 Zn at 2.06 Å, 1 Cr at 2.07 Å
O ×4 at 0.3798 0.7511 0.2962; neighbours 1 P at 1.53 Å, 1 Zn at 2.07 Å, 1 Cr at 2.09 Å
Volume 124.4 Å³ per formula unit, formation energy −598 kcal/mol

### ZnCr2P2O9
Space group Pnma (No. 62), 56 atoms in the conventional cell
Cell: a = 13.884 Å, b = 6.158 Å, c = 7.160 Å
Zn ×4 at 0.2779 0.2500 0.4277; neighbours 5 O at 2.04–2.23 Å
Cr ×4 at 0.3766 0.2500 0.8582; neighbours 6 O at 1.89–2.05 Å
Cr ×4 at 0.5000 0.0000 0.5000; neighbours 6 O at 1.95–2.02 Å
P ×4 at 0.4268 0.7500 0.8652; neighbours 4 O at 1.48–1.55 Å
P ×4 at 0.1923 0.2500 0.8881; neighbours 4 O at 1.53–1.55 Å
O ×8 at 0.8671 0.5370 0.1088; neighbours 1 P at 1.55 Å, 1 Cr at 2.02 Å, 1 Zn at 2.17 Å
O ×4 at 0.9729 0.7500 0.8324; neighbours 1 P at 1.55 Å, 2 Cr at 1.99 Å
O ×4 at 0.4480 0.2500 0.6328; neighbours 3 Cr at 1.89–1.95 Å
O ×4 at 0.2550 0.2500 0.7088; neighbours 1 P at 1.55 Å, 1 Cr at 2.00 Å, 1 Zn at 2.04 Å
O ×8 at 0.8562 0.9394 0.6224; neighbours 1 P at 1.53 Å, 1 Cr at 1.94 Å, 1 Zn at 2.23 Å
O ×4 at 0.4958 0.2500 0.9925; neighbours 1 P at 1.48 Å, 1 Cr at 1.91 Å
O ×4 at 0.2343 0.7500 0.5471; neighbours 1 P at 1.53 Å, 1 Cr at 2.05 Å
Volume 153.0 Å³ per formula unit, formation energy −766 kcal/mol